Crystal structure (calculated, ±0.05 eV/atom)

### MoGe3
Space group Cm (No. 8), 8 atoms in the conventional cell
Cell: a = 9.182 Å, b = 3.310 Å, c = 5.771 Å, β = 128.80 °
Ge ×2 at 0.6854 0.0000 0.0878
Ge ×2 at 0.3154 0.0000 0.7238
Ge ×2 at 0.9971 0.5000 0.5098
Mo ×2 at 0.0022 0.0000 0.1786
Volume 68.3 Å³ per formula unit, formation energy 0.018 eV/atom